Mixtures of solids and their lowest-energy products at 0 K (computed, from a machine-learned potential)

TlI3 + Tm = TlI + TmI2   -4.77 ± 0.1 eV
5 PtF4 + 4 Ta = 5 Pt + 4 TaF5   -48.42 ± 0.6 eV
RhI3 + CaI2: no products of lower energy found
3 CdCl2 + 2 Lu = 3 Cd + 2 LuCl3   -7.50 ± 0.2 eV
HfTe2 + 4 Ir = HfIr3 + IrTe2   -1.23 ± 0.3 eV
PtTe2 + W: no products of lower energy found
IrBr3 + Bi = Ir + BiBr3   -1.22 ± 0.1 eV
BeCl2 + AgCl: no products of lower energy found


3 TlI + Nd -> 3 Tl + NdI3   -223 ± 13 kJ/mol
BeI2 + Sn: no products of lower energy found
TaCl5 + PbCl2: no products of lower energy found
TlCl3 + VCl5: no products of lower energy found
PbO + V2O5 -> PbV2O6   -79 ± 14 kJ/mol
BiCl3 + Tb -> Bi + TbCl3   -624 ± 10 kJ/mol
PbSe + Pr2Se3: no products of lower energy found
Y2O3 + CeO2: no products of lower energy found


TlI + TmI3: no products of lower energy found
GeF2 + Mn → Ge + MnF2   -239 ± 8 kJ/mol
AgCl + OsCl4: no products of lower energy found
SiI4 + 4 Cs → Si + 4 CsI   -1186 ± 17 kJ/mol